## Relaxed crystal structures (computed, from a machine-learned potential, ±0.05 eV per atom)

CsAlVH2P2O10
Space group P2_1/c (No. 14), 68 atoms in the conventional cell
Cell: a = 7.967 Å, b = 8.062 Å, c = 14.044 Å, β = 105.76 °
Cs ×4 at 0.8289 0.9638 0.7098; neighbours 13 O at 3.09–3.95 Å
Al ×4 at 0.7859 0.9649 0.0315; neighbours 4 O at 1.72–1.75 Å
V ×4 at 0.2892 0.9473 0.6405; neighbours 6 O at 1.59–2.39 Å
P ×4 at 0.0069 0.2224 0.5412; neighbours 4 O at 1.51–1.55 Å
P ×4 at 0.5010 0.1053 0.8546; neighbours 4 O at 1.51–1.55 Å
H ×4 at 0.4815 0.2189 0.6023; neighbours 1 O at 0.96 Å
H ×4 at 0.4744 0.1457 0.4985; neighbours 1 O at 0.97 Å
O ×4 at 0.1042 0.2759 0.4646; neighbours 1 P at 1.55 Å, 1 Al at 1.75 Å, 1 Cs at 3.27 Å
O ×4 at 0.9419 0.3845 0.5786; neighbours 1 P at 1.55 Å, 1 Al at 1.74 Å, 1 Cs at 3.10 Å
O ×4 at 0.8522 0.1125 0.4950; neighbours 1 P at 1.51 Å, 1 V at 1.99 Å, 1 Cs at 3.30 Å
O ×4 at 0.1321 0.1442 0.6313; neighbours 1 P at 1.52 Å, 1 V at 2.00 Å, 2 Cs at 3.26–3.37 Å
O ×4 at 0.4587 0.1193 0.5632; neighbours 2 H at 0.96 Å, 1 V at 2.39 Å, 2 Cs at 3.35–3.95 Å
O ×4 at 0.4755 0.7896 0.6205; neighbours 1 P at 1.53 Å, 1 V at 2.03 Å, 1 Cs at 3.09 Å
O ×4 at 0.2076 0.8284 0.7070; neighbours 1 V at 1.59 Å, 2 Cs at 3.21 Å
O ×4 at 0.6643 0.0066 0.9108; neighbours 1 P at 1.55 Å, 1 Al at 1.74 Å, 1 Cs at 3.44 Å
O ×4 at 0.3465 0.0440 0.8904; neighbours 1 P at 1.53 Å, 1 Al at 1.72 Å, 1 Cs at 3.78 Å
O ×4 at 0.4688 0.0695 0.7457; neighbours 1 P at 1.51 Å, 1 V at 2.01 Å, 1 Cs at 3.16 Å
Volume 217.0 Å³ per formula unit, formation energy -42.58 eV per formula unit

CsAlH24Se2O20
Space group Pa-3 (No. 205), 192 atoms in the conventional cell
Cell: a = 12.476 Å
Cs ×4 at 0.0000 0.5000 0.5000; neighbours 12 O at 3.19–3.78 Å
Al ×4 at 0.5000 0.0000 0.0000; neighbours 6 O at 1.88 Å
H ×24 at 0.2000 0.5246 0.9512; neighbours 1 O at 1.00 Å
H ×24 at 0.1870 0.5309 0.0785; neighbours 1 O at 0.99 Å
H ×24 at 0.1194 0.6666 0.7164; neighbours 1 O at 0.97 Å
H ×24 at 0.0018 0.7010 0.7245; neighbours 1 O at 0.98 Å
Se ×8 at 0.8143 0.6857 0.3143; neighbours 4 O at 1.64 Å
O ×24 at 0.0469 0.6386 0.7098; neighbours 2 H at 0.97 Å, 1 Cs at 3.19 Å
O ×24 at 0.6496 0.5113 0.4882; neighbours 2 H at 0.99 Å, 1 Al at 1.88 Å
O ×24 at 0.3187 0.7659 0.5638; neighbours 1 Se at 1.64 Å, 1 Cs at 3.78 Å
O ×8 at 0.7385 0.7385 0.7385; neighbours 1 Se at 1.64 Å
Volume 485.5 Å³ per formula unit, formation energy -60.55 eV per formula unit